Relaxed crystal structure (calculated, from a machine-learned potential, ±0.05 eV/atom)

### CeOs4Sb12
Space group Im-3 (No. 204), 34 atoms in the conventional cell
Cell: a = 9.276 Å
Ce ×2 at 0.5000 0.5000 0.5000; neighbours 12 Sb at 3.48 Å, 8 Os at 4.02 Å
Sb ×24 at 0.8441 0.0000 0.3406; neighbours 2 Os at 2.62 Å, 2 Sb at 2.89–2.96 Å, 1 Ce at 3.48 Å
Os ×8 at 0.7500 0.7500 0.2500; neighbours 6 Sb at 2.62 Å, 2 Ce at 4.02 Å
Volume 399.1 Å³ per formula unit, formation energy -0.265 eV/atom